Crystal structures (computed, ±0.7 kcal/mol per atom)

### LiMn2S2O10
Space group P1 (No. 1), 15 atoms in the conventional cell
Cell: a = 5.221 Å, b = 5.312 Å, c = 6.695 Å, α = 105.08 °, β = 105.46 °, γ = 98.76 °
Li ×1 at 0.2160 0.0948 0.6719; neighbours 4 O at 1.93–2.05 Å
Mn ×1 at 0.9923 0.4920 0.5018; neighbours 6 O at 1.75–2.24 Å
Mn ×1 at 0.0072 0.5050 0.0087; neighbours 6 O at 1.83–2.17 Å
S ×1 at 0.6731 0.8401 0.7651; neighbours 4 O at 1.46–1.49 Å
S ×1 at 0.3426 0.1646 0.2539; neighbours 4 O at 1.45–1.50 Å
O ×1 at 0.0802 0.4130 0.7507; neighbours 2 Mn at 1.78–1.83 Å, 1 Li at 1.93 Å
O ×1 at 0.9296 0.5871 0.2659; neighbours 2 Mn at 1.75–1.83 Å
O ×1 at 0.6809 0.6317 0.8736; neighbours 1 S at 1.47 Å, 1 Mn at 2.00 Å
O ×1 at 0.8731 0.8241 0.6418; neighbours 1 S at 1.49 Å, 1 Mn at 2.04 Å, 1 Li at 2.05 Å
O ×1 at 0.3228 0.3640 0.1359; neighbours 1 S at 1.48 Å, 1 Mn at 1.99 Å
O ×1 at 0.1565 0.1881 0.3901; neighbours 1 S at 1.50 Å, 1 Mn at 2.01 Å, 1 Li at 2.03 Å
O ×1 at 0.3946 0.7894 0.6134; neighbours 1 S at 1.47 Å, 1 Li at 1.99 Å, 1 Mn at 2.24 Å
O ×1 at 0.7412 0.1090 0.9204; neighbours 1 S at 1.46 Å, 1 Mn at 2.17 Å
O ×1 at 0.6208 0.2214 0.4022; neighbours 1 S at 1.46 Å, 1 Mn at 2.06 Å
O ×1 at 0.2638 0.8953 0.0992; neighbours 1 S at 1.45 Å, 1 Mn at 2.13 Å
Volume 167.8 Å³ per formula unit, formation energy -599 kcal/mol

### Li2Mn2S3O12
Space group Pbcn (No. 60), 76 atoms in the conventional cell
Cell: a = 12.405 Å, b = 8.654 Å, c = 8.863 Å
Li ×8 at 0.6807 0.2110 0.7742; neighbours 4 O at 1.92–1.95 Å
Mn ×8 at 0.6098 0.2536 0.4536; neighbours 6 O at 2.09–2.25 Å
S ×4 at 0.5000 0.4455 0.7500; neighbours 4 O at 1.45–1.48 Å
S ×8 at 0.6508 0.1048 0.1021; neighbours 4 O at 1.45–1.48 Å
O ×8 at 0.5387 0.1425 0.0733; neighbours 1 S at 1.45 Å, 1 Mn at 2.09 Å
O ×8 at 0.5582 0.5379 0.8600; neighbours 1 S at 1.45 Å, 1 Mn at 2.09 Å
O ×8 at 0.5787 0.3437 0.6733; neighbours 1 S at 1.48 Å, 1 Li at 1.93 Å, 1 Mn at 2.13 Å
O ×8 at 0.6646 0.0642 0.6095; neighbours 1 S at 1.47 Å, 1 Li at 1.95 Å, 1 Mn at 2.25 Å
O ×8 at 0.6864 0.1723 0.2471; neighbours 1 S at 1.48 Å, 1 Li at 1.95 Å, 1 Mn at 2.18 Å
O ×8 at 0.7189 0.8332 0.4794; neighbours 1 S at 1.48 Å, 1 Li at 1.92 Å, 1 Mn at 2.25 Å
Volume 237.9 Å³ per formula unit, formation energy -868 kcal/mol

### Li4Sr2MnS3O2
Space group P4/mmm (No. 123), 12 atoms in the conventional cell
Cell: a = 4.059 Å, c = 11.748 Å
Sr ×2 at 0.0000 0.0000 0.1369; neighbours 4 O at 2.59 Å, 4 S at 3.23 Å
Li ×4 at 0.5000 0.0000 0.3818; neighbours 4 S at 2.46 Å
Mn ×1 at 0.5000 0.5000 0.0000; neighbours 4 O at 2.03 Å, 2 S at 3.08 Å
S ×2 at 0.5000 0.5000 0.7378; neighbours 4 Li at 2.47 Å, 1 Mn at 3.08 Å, 4 Sr at 3.23 Å
S ×1 at 0.0000 0.0000 0.5000; neighbours 8 Li at 2.46 Å
O ×2 at 0.0000 0.5000 0.0000; neighbours 2 Mn at 2.03 Å, 4 Sr at 2.59 Å
Volume 193.6 Å³ per formula unit, formation energy -562 kcal/mol

### Li4Mn3SbO8
Space group P1 (No. 1), 16 atoms in the conventional cell
Cell: a = 5.945 Å, b = 5.991 Å, c = 6.037 Å, α = 61.05 °, β = 61.28 °, γ = 62.17 °
Li ×1 at 0.4934 0.5312 0.4678; neighbours 5 O at 2.11–2.37 Å
Li ×1 at 0.0002 0.0040 0.5015; neighbours 6 O at 2.09–2.20 Å
Li ×1 at 0.9780 0.5369 0.9646; neighbours 5 O at 2.08–2.30 Å
Li ×1 at 0.4976 0.0048 0.0026; neighbours 6 O at 2.06–2.25 Å
Mn ×1 at 0.4965 0.4914 0.9997; neighbours 6 O at 2.11–2.24 Å
Mn ×1 at 0.5041 0.9960 0.5091; neighbours 6 O at 1.88–2.28 Å
Mn ×1 at 0.0006 0.4912 0.4996; neighbours 6 O at 2.13–2.21 Å
Sb ×1 at 0.0021 0.9975 0.0064; neighbours 6 O at 1.98–2.03 Å
O ×1 at 0.2837 0.2135 0.2922; neighbours 3 Mn at 1.88–2.13 Å, 2 Li at 2.10–2.18 Å
O ×1 at 0.7308 0.7630 0.7260; neighbours 3 Mn at 1.91–2.17 Å, 3 Li at 2.09–2.25 Å
O ×1 at 0.7742 0.7531 0.2258; neighbours 1 Sb at 2.00 Å, 3 Li at 2.08–2.15 Å, 2 Mn at 2.16–2.28 Å
O ×1 at 0.7696 0.2196 0.7790; neighbours 1 Sb at 1.98 Å, 2 Li at 2.06–2.14 Å, 2 Mn at 2.14 Å
O ×1 at 0.2391 0.7778 0.7588; neighbours 1 Sb at 2.03 Å, 2 Mn at 2.05–2.16 Å, 3 Li at 2.13–2.33 Å
O ×1 at 0.2293 0.2396 0.7828; neighbours 1 Sb at 1.98 Å, 3 Li at 2.10–2.37 Å, 2 Mn at 2.21–2.25 Å
O ×1 at 0.2379 0.7651 0.2319; neighbours 1 Sb at 1.98 Å, 3 Li at 2.11–2.20 Å, 2 Mn at 2.17–2.19 Å
O ×1 at 0.7631 0.2152 0.2523; neighbours 1 Sb at 2.01 Å, 2 Mn at 2.03–2.24 Å, 3 Li at 2.09–2.32 Å
Volume 157.1 Å³ per formula unit, formation energy -767 kcal/mol